# Crystal structures (computed, machine-learned potential, ±5 kJ/mol per atom)

### Na2AlNb3Si2P4O24
Space group P1 (No. 1), 108 atoms in the conventional cell
Cell: a = 8.588 Å, b = 8.592 Å, c = 21.972 Å, α = 89.87 °, β = 89.99 °, γ = 60.04 °
Na: neighbours 6 O at 2.30–2.66 Å
Nb: neighbours 6 O at 1.85–2.06 Å
Al: neighbours 6 O at 1.79–1.96 Å
Si: neighbours 4 O at 1.56–1.65 Å
P: neighbours 4 O at 1.49–1.58 Å
O: neighbours 0 to 1 P at 1.49–1.58 Å, 0 to 1 Al at 1.79–1.96 Å, 0 to 1 Nb at 1.85–2.06 Å, 0 to 1 Si at 1.56–1.65 Å, 0 to 1 Na at 2.30–2.66 Å
Volume 468.2 Å³ per formula unit, formation energy -9767 kJ/mol

---

### SmCu
Space group Pm-3m (No. 221), 2 atoms in the conventional cell
Cell: a = 3.506 Å
Sm ×1 at 0.5000 0.5000 0.5000; neighbours 8 Cu at 3.04 Å, 6 Sm at 3.51 Å
Cu ×1 at 0.0000 0.0000 0.0000; neighbours 8 Sm at 3.04 Å
Volume 43.1 Å³ per formula unit, formation energy -36 kJ/mol
Same arrangement of atoms: MnZn, PrCd, LiBe, SrTe

---

### MgHo3
Space group P4/mmm (No. 123), 4 atoms in the conventional cell
Cell: a = 3.570 Å, c = 8.912 Å
Ho ×2 at 0.5000 0.5000 0.7675; neighbours 4 Mg at 3.27 Å, 10 Ho at 3.47–4.77 Å
Ho ×1 at 0.0000 0.0000 0.5000; neighbours 12 Ho at 3.47–3.57 Å
Mg ×1 at 0.0000 0.0000 0.0000; neighbours 8 Ho at 3.27 Å
Volume 113.6 Å³ per formula unit, formation energy -13 kJ/mol